# Crystal structures (computed, machine-learned potential, ±0.03 eV/atom)

### Li2MnF4
Space group R3 (No. 146), 126 atoms in the conventional cell
Cell: a = 13.997 Å, c = 8.902 Å
Li ×9; neighbours 4 F at 1.81–2.05 Å
Li ×9; neighbours 4 F at 1.81–2.05 Å
Li ×9; neighbours 5 F at 1.80–2.30 Å
Li ×9; neighbours 4 F at 1.79–2.08 Å
Mn ×9; neighbours 6 F at 2.00–2.27 Å
Mn ×9; neighbours 6 F at 1.99–2.27 Å
F ×9; neighbours 2 Li at 1.84 Å, 1 Mn at 2.06 Å
F ×9; neighbours 2 Li at 2.05–2.08 Å, 2 Mn at 2.11–2.27 Å
F ×9; neighbours 3 Li at 1.85–2.30 Å, 1 Mn at 2.06 Å
F ×9; neighbours 2 Li at 2.05–2.08 Å, 2 Mn at 2.11–2.27 Å
F ×9; neighbours 2 Li at 1.91–1.98 Å, 2 Mn at 2.10–2.19 Å
F ×9; neighbours 2 Li at 1.80 Å, 1 Mn at 1.99 Å
F ×9; neighbours 2 Li at 1.79–1.81 Å, 1 Mn at 2.00 Å
F ×9; neighbours 2 Li at 1.90–2.01 Å, 2 Mn at 2.10–2.19 Å
Volume 83.9 Å³ per formula unit, formation energy -3.044 eV/atom

### LiMnF4
Space group C2/m (No. 12), 12 atoms in the conventional cell
Cell: a = 6.535 Å, b = 6.244 Å, c = 3.114 Å, β = 93.29 °
Li ×2; neighbours 6 F at 2.00–2.03 Å
Mn ×2; neighbours 6 F at 1.82–2.14 Å
F ×4; neighbours 2 Mn at 1.88–2.14 Å, 1 Li at 2.00 Å
F ×4; neighbours 1 Mn at 1.82 Å, 2 Li at 2.03 Å
Volume 63.4 Å³ per formula unit, formation energy -2.912 eV/atom

### LiMnF3
Space group P-1 (No. 2), 30 atoms in the conventional cell
Cell: a = 7.936 Å, b = 7.942 Å, c = 7.945 Å, α = 107.43 °, β = 107.51 °, γ = 107.24 °
Li ×2; neighbours 5 F at 1.82–2.19 Å
Li ×2; neighbours 5 F at 1.82–2.20 Å
Li ×2; neighbours 5 F at 1.82–2.21 Å
Mn ×2; neighbours 6 F at 2.04–2.24 Å
Mn ×2; neighbours 6 F at 2.04–2.23 Å
Mn ×2; neighbours 6 F at 2.04–2.24 Å
F ×2; neighbours 3 Li at 1.82–2.06 Å, 1 Mn at 2.04 Å
F ×2; neighbours 1 Li at 1.98 Å, 2 Mn at 2.06 Å
F ×2; neighbours 3 Li at 1.82–2.06 Å, 1 Mn at 2.04 Å
F ×2; neighbours 3 Mn at 2.15–2.24 Å, 1 Li at 2.19 Å
F ×2; neighbours 3 Mn at 2.15–2.24 Å, 1 Li at 2.20 Å
F ×2; neighbours 1 Li at 1.98 Å, 2 Mn at 2.06 Å
F ×2; neighbours 1 Li at 1.98 Å, 2 Mn at 2.06 Å
F ×2; neighbours 3 Li at 1.82–2.05 Å, 1 Mn at 2.04 Å
F ×2; neighbours 3 Mn at 2.15–2.23 Å, 1 Li at 2.21 Å
Volume 68.8 Å³ per formula unit, formation energy -2.965 eV/atom

### LiMnF6
Space group R-3 (No. 148), 24 atoms in the conventional cell
Cell: a = 4.834 Å, c = 13.034 Å
Li ×3; neighbours 6 F at 2.00 Å
Mn ×3; neighbours 6 F at 1.75 Å
F ×18; neighbours 1 Mn at 1.75 Å, 1 Li at 2.00 Å
Volume 88.0 Å³ per formula unit, formation energy -2.180 eV/atom